# Relaxed crystal structures (computed, ±0.05 eV per atom)

### Ba2Sr2CaTi5O15
Space group P1 (No. 1), 25 atoms in the conventional cell
Cell: a = 3.919 Å, b = 8.770 Å, c = 8.804 Å, α = 89.84 °, β = 89.77 °, γ = 89.93 °
Ba ×1 at 0.5025 0.0989 0.3025; neighbours 12 O at 2.74–2.94 Å
Ba ×1 at 0.5036 0.3032 0.9029; neighbours 12 O at 2.74–2.89 Å
Sr ×1 at 0.5066 0.5021 0.5070; neighbours 12 O at 2.65–2.86 Å
Sr ×1 at 0.5067 0.7009 0.1070; neighbours 12 O at 2.65–2.96 Å
Ca ×1 at 0.5269 0.9061 0.7159; neighbours 12 O at 2.51–3.01 Å
Ti ×1 at 0.0149 0.6084 0.8066; neighbours 6 O at 1.85–2.09 Å
Ti ×1 at 0.0120 0.7999 0.4138; neighbours 6 O at 1.84–2.13 Å
Ti ×1 at 0.0119 0.9987 0.0059; neighbours 6 O at 1.87–2.06 Å
Ti ×1 at 0.0142 0.2012 0.6088; neighbours 6 O at 1.87–2.06 Å
Ti ×1 at 0.0090 0.4077 0.2116; neighbours 6 O at 1.84–2.13 Å
O ×1 at 0.9880 0.6947 0.5942; neighbours 2 Ti at 1.84–2.02 Å, 2 Sr at 2.65–2.75 Å, 2 Ca at 2.80–3.01 Å
O ×1 at 0.9954 0.8915 0.1899; neighbours 2 Ti at 1.87–2.13 Å, 2 Sr at 2.65–2.71 Å, 2 Ba at 2.83–2.88 Å
O ×1 at 0.9918 0.0941 0.7922; neighbours 2 Ti at 1.87–2.06 Å, 2 Ca at 2.55–2.75 Å, 2 Ba at 2.82–2.89 Å
O ×1 at 0.9942 0.3021 0.3977; neighbours 2 Ti at 1.88–2.06 Å, 2 Ba at 2.76–2.80 Å, 2 Sr at 2.76–2.84 Å
O ×1 at 0.9951 0.5099 0.9981; neighbours 2 Ti at 1.89–2.08 Å, 2 Sr at 2.72–2.79 Å, 2 Ba at 2.78–2.82 Å
O ×1 at 0.9955 0.3989 0.6944; neighbours 2 Ti at 1.89–2.09 Å, 2 Sr at 2.69–2.74 Å, 2 Ba at 2.78–2.84 Å
O ×1 at 0.9917 0.5979 0.2984; neighbours 2 Ti at 1.84–2.05 Å, 4 Sr at 2.70–2.86 Å
O ×1 at 0.9900 0.8040 0.8843; neighbours 2 Ti at 1.85–2.02 Å, 2 Ca at 2.51–2.72 Å, 2 Sr at 2.87–2.96 Å
O ×1 at 0.9903 0.9936 0.5007; neighbours 2 Ti at 1.87–2.06 Å, 2 Ca at 2.73–2.94 Å, 2 Ba at 2.75–2.81 Å
O ×1 at 0.9971 0.1951 0.0948; neighbours 2 Ti at 1.90–2.13 Å, 4 Ba at 2.74–2.83 Å
O ×1 at 0.4921 0.6076 0.7924; neighbours 2 Ti at 1.87–2.05 Å, 2 Sr at 2.68–2.89 Å, 1 Ca at 2.70 Å, 1 Ba at 2.84 Å
O ×1 at 0.4910 0.7930 0.3964; neighbours 2 Ti at 1.88–2.05 Å, 2 Sr at 2.68–2.73 Å, 1 Ba at 2.81 Å, 1 Ca at 2.99 Å
O ×1 at 0.4937 0.9902 0.9875; neighbours 2 Ti at 1.90–2.04 Å, 1 Ca at 2.51 Å, 1 Sr at 2.74 Å, 2 Ba at 2.84–2.94 Å
O ×1 at 0.4924 0.1956 0.5982; neighbours 2 Ti at 1.88–2.05 Å, 2 Ba at 2.74–2.85 Å, 1 Ca at 2.74 Å, 1 Sr at 2.80 Å
O ×1 at 0.4933 0.4046 0.1988; neighbours 2 Ti at 1.90–2.03 Å, 2 Sr at 2.72–2.85 Å, 2 Ba at 2.76–2.83 Å
Volume 302.6 Å³ per formula unit, formation energy -86.10 eV per formula unit

---

### Li7VO5F
Space group P-1 (No. 2), 28 atoms in the conventional cell
Cell: a = 5.447 Å, b = 5.864 Å, c = 8.952 Å, α = 94.50 °, β = 102.31 °, γ = 116.51 °
Li ×2 at 0.7717 0.8796 0.5064; neighbours 1 F at 1.80 Å, 3 O at 1.91 Å
Li ×2 at 0.7538 0.3429 0.0005; neighbours 4 O at 1.91–1.96 Å
Li ×2 at 0.0961 0.7007 0.3562; neighbours 1 F at 1.87 Å, 3 O at 1.94–1.98 Å
Li ×2 at 0.6165 0.2973 0.3854; neighbours 3 O at 1.92–2.09 Å, 1 F at 1.94 Å
Li ×2 at 0.5056 0.4112 0.7795; neighbours 1 F at 1.83 Å, 3 O at 1.94–1.97 Å
Li ×2 at 0.3699 0.1351 0.1110; neighbours 5 O at 1.94–2.41 Å
Li ×2 at 0.1199 0.2547 0.8808; neighbours 4 O at 1.90–1.98 Å
V ×2 at 0.0552 0.8134 0.7619; neighbours 5 O at 1.79–2.15 Å
O ×2 at 0.9212 0.2028 0.4350; neighbours 1 V at 1.79 Å, 4 Li at 1.92–1.95 Å
O ×2 at 0.8846 0.6570 0.9110; neighbours 1 V at 1.86 Å, 5 Li at 1.90–2.21 Å
O ×2 at 0.8114 0.9738 0.7228; neighbours 5 Li at 1.91–2.09 Å, 1 V at 1.93 Å
O ×2 at 0.7431 0.4292 0.2109; neighbours 6 Li at 1.92–1.98 Å, 1 V at 2.15 Å
O ×2 at 0.3717 0.1086 0.8800; neighbours 1 V at 1.83 Å, 5 Li at 1.91–2.41 Å
F ×2 at 0.4113 0.6417 0.4038; neighbours 4 Li at 1.80–1.94 Å
Volume 122.5 Å³ per formula unit, formation energy -33.06 eV per formula unit

---

### Cu9Se4Cl6O14
Space group C2/m (No. 12), 66 atoms in the conventional cell
Cell: a = 14.884 Å, b = 6.262 Å, c = 12.809 Å, β = 119.65 °
Cu ×4 at 0.6190 0.5000 0.5948; neighbours 5 O at 1.90–2.18 Å
Cu ×4 at 0.7154 0.0000 0.7663; neighbours 2 O at 1.96 Å, 2 Cl at 2.22–2.27 Å
Cu ×4 at 0.1178 0.5000 0.2899; neighbours 4 O at 1.95–2.11 Å, 1 Cl at 2.29 Å
Cu ×2 at 0.0000 0.5000 0.0000; neighbours 2 O at 1.88 Å, 2 Cl at 2.33 Å
Cu ×4 at 0.2500 0.2500 0.5000; neighbours 4 O at 1.91–2.00 Å, 2 Cl at 2.77 Å
Se ×4 at 0.0388 0.0000 0.2981; neighbours 3 O at 1.69 Å
Se ×4 at 0.2485 0.5000 0.1373; neighbours 3 O at 1.70 Å
Cl ×4 at 0.6300 0.0000 0.5625; neighbours 3 Cu at 2.27–2.77 Å
Cl ×4 at 0.0527 0.5000 0.8564; neighbours 2 Cu at 2.29–2.33 Å
Cl ×4 at 0.8520 0.0000 0.9495; neighbours 1 Cu at 2.22 Å
O ×4 at 0.7393 0.5000 0.5787; neighbours 4 Cu at 1.90–1.95 Å
O ×8 at 0.8742 0.2007 0.6619; neighbours 1 Se at 1.69 Å, 2 Cu at 1.96–2.00 Å
O ×4 at 0.1336 0.5000 0.1353; neighbours 1 Se at 1.70 Å, 2 Cu at 1.88–2.11 Å
O ×4 at 0.0170 0.0000 0.4164; neighbours 1 Se at 1.70 Å, 2 Cu at 1.96–2.02 Å
O ×8 at 0.3130 0.3064 0.2423; neighbours 1 Se at 1.71 Å, 2 Cu at 1.96–2.18 Å
Volume 518.7 Å³ per formula unit, formation energy -28.58 eV per formula unit

---

### Ho2OsCu
Space group Fm-3m (No. 225), 16 atoms in the conventional cell
Cell: a = 6.772 Å
Ho ×8 at 0.2500 0.7500 0.7500; neighbours 4 Cu at 2.93 Å, 4 Os at 2.93 Å, 18 Ho at 3.39–4.79 Å
Cu ×4 at 0.0000 0.5000 0.0000; neighbours 8 Ho at 2.93 Å, 6 Os at 3.39 Å
Os ×4 at 0.0000 0.5000 0.5000; neighbours 8 Ho at 2.93 Å, 6 Cu at 3.39 Å
Volume 77.7 Å³ per formula unit, formation energy -1.08 eV per formula unit

---

### MnOF
Space group P1 (No. 1), 24 atoms in the conventional cell
Cell: a = 5.568 Å, b = 6.771 Å, c = 6.868 Å, α = 95.52 °, β = 91.52 °, γ = 91.89 °
Mn ×1 at 0.4313 0.7528 0.2439; neighbours 4 O at 1.86–2.05 Å, 2 F at 2.14–2.21 Å
Mn ×1 at 0.5761 0.7410 0.7463; neighbours 3 O at 1.86–2.03 Å, 3 F at 1.91–2.26 Å
Mn ×1 at 0.5739 0.2451 0.2600; neighbours 4 O at 1.85–2.10 Å, 2 F at 2.06–2.35 Å
Mn ×1 at 0.3932 0.2554 0.7588; neighbours 4 O at 1.90–1.94 Å, 2 F at 2.17–2.20 Å, 1 Mn at 2.81 Å
Mn ×1 at 0.1269 0.5032 0.4998; neighbours 2 O at 1.84–1.87 Å, 4 F at 1.94–2.13 Å
Mn ×1 at 0.8613 0.4929 0.0021; neighbours 2 O at 1.83–1.91 Å, 4 F at 1.93–2.16 Å
Mn ×1 at 0.9216 0.0035 0.4993; neighbours 4 F at 2.04–2.16 Å, 2 O at 2.05–2.11 Å
Mn ×1 at 0.1418 0.9998 0.9874; neighbours 3 O at 1.79–1.83 Å, 3 F at 1.92–1.99 Å, 1 Mn at 2.81 Å
O ×1 at 0.1546 0.0471 0.7365; neighbours 3 Mn at 1.79–2.05 Å
O ×1 at 0.3773 0.6964 0.5128; neighbours 3 Mn at 1.87–1.95 Å
O ×1 at 0.3694 0.1993 0.0294; neighbours 3 Mn at 1.82–1.94 Å
O ×1 at 0.3400 0.3008 0.4919; neighbours 3 Mn at 1.84–2.10 Å
O ×1 at 0.3668 0.8081 0.9803; neighbours 3 Mn at 1.83–2.03 Å
O ×1 at 0.6162 0.9841 0.3098; neighbours 3 Mn at 1.85–2.11 Å
O ×1 at 0.6365 0.5090 0.1925; neighbours 3 Mn at 1.83–2.05 Å
O ×1 at 0.6147 0.4801 0.8023; neighbours 3 Mn at 1.86–1.92 Å
F ×1 at 0.0982 0.4629 0.8026; neighbours 3 Mn at 1.93–2.20 Å
F ×1 at 0.1253 0.5531 0.1984; neighbours 3 Mn at 1.97–2.14 Å
F ×1 at 0.1252 0.9534 0.2585; neighbours 3 Mn at 1.92–2.21 Å
F ×1 at 0.6369 0.0132 0.7067; neighbours 3 Mn at 1.91–2.17 Å
F ×1 at 0.8732 0.7991 0.9395; neighbours 3 Mn at 1.99–2.16 Å
F ×1 at 0.8617 0.3033 0.4532; neighbours 3 Mn at 1.97–2.12 Å
F ×1 at 0.8874 0.7028 0.5438; neighbours 3 Mn at 1.94–2.26 Å
F ×1 at 0.8905 0.1935 0.0443; neighbours 3 Mn at 1.97–2.35 Å
Volume 32.2 Å³ per formula unit, formation energy -6.96 eV per formula unit

---

### NaVPO5
Space group P2_1/c (No. 14), 32 atoms in the conventional cell
Cell: a = 6.481 Å, b = 8.404 Å, c = 7.097 Å, β = 115.24 °
Na ×4 at 0.7453 0.4114 0.2068; neighbours 8 O at 2.26–3.02 Å
V ×4 at 0.2448 0.2365 0.0283; neighbours 6 O at 1.63–2.12 Å
P ×4 at 0.2510 0.9349 0.7514; neighbours 4 O at 1.53 Å
O ×4 at 0.3480 0.0401 0.6294; neighbours 1 P at 1.55 Å, 1 V at 2.02 Å, 2 Na at 2.43–2.45 Å
O ×4 at 0.7508 0.6780 0.2516; neighbours 2 V at 1.63–2.12 Å, 1 Na at 2.26 Å
O ×4 at 0.9260 0.3195 0.8995; neighbours 1 P at 1.53 Å, 1 V at 2.00 Å, 2 Na at 2.38–2.98 Å
O ×4 at 0.1402 0.4618 0.3621; neighbours 1 P at 1.54 Å, 1 V at 1.99 Å, 2 Na at 2.35–3.02 Å
O ×4 at 0.5604 0.3303 0.5901; neighbours 1 P at 1.54 Å, 1 V at 1.98 Å, 1 Na at 2.32 Å
Volume 87.4 Å³ per formula unit, formation energy -20.77 eV per formula unit

---

### KZnV5H16O22
Space group P-1 (No. 2), 90 atoms in the conventional cell
Cell: a = 8.564 Å, b = 10.754 Å, c = 11.131 Å, α = 64.09 °, β = 76.01 °, γ = 70.09 °
K ×2 at 0.6940 0.5812 0.2255; neighbours 10 O at 2.76–3.14 Å
V ×2 at 0.3188 0.9992 0.4754; neighbours 6 O at 1.68–2.12 Å
V ×2 at 0.3828 0.2833 0.4425; neighbours 6 O at 1.61–2.24 Å
V ×2 at 0.6486 0.9490 0.2782; neighbours 6 O at 1.61–2.21 Å
V ×2 at 0.6964 0.2375 0.2441; neighbours 6 O at 1.60–2.31 Å
V ×2 at 0.3613 0.2324 0.1925; neighbours 6 O at 1.60–2.34 Å
Zn ×2 at 0.2310 0.7686 0.2093; neighbours 6 O at 2.06–2.12 Å
H ×2 at 0.6338 0.4896 0.8130; neighbours 1 O at 0.97 Å
H ×2 at 0.0132 0.0195 0.7459; neighbours 1 O at 0.98 Å
H ×2 at 0.5951 0.3730 0.9546; neighbours 1 O at 0.98 Å
H ×2 at 0.5976 0.2663 0.6035; neighbours 1 O at 0.98 Å
H ×2 at 0.5568 0.1044 0.9943; neighbours 1 O at 0.98 Å
H ×2 at 0.9487 0.6994 0.3123; neighbours 1 O at 0.97 Å
H ×2 at 0.5729 0.0551 0.8764; neighbours 1 O at 0.98 Å
H ×2 at 0.8571 0.0002 0.7131; neighbours 1 O at 0.97 Å
H ×2 at 0.8810 0.1108 0.0322; neighbours 1 O at 0.97 Å
H ×2 at 0.9542 0.2391 0.9304; neighbours 1 O at 0.98 Å
H ×2 at 0.0403 0.3409 0.3752; neighbours 1 O at 0.97 Å
H ×2 at 0.9138 0.2520 0.4345; neighbours 1 O at 0.97 Å
H ×2 at 0.9433 0.4192 0.9722; neighbours 1 O at 0.97 Å
H ×2 at 0.0563 0.6478 0.4276; neighbours 1 O at 0.98 Å
H ×2 at 0.6598 0.4055 0.5529; neighbours 1 O at 0.97 Å
H ×2 at 0.9009 0.4862 0.8263; neighbours 1 O at 0.97 Å
O ×2 at 0.5413 0.3081 0.1265; neighbours 2 V at 1.83 Å
O ×2 at 0.5148 0.1003 0.3779; neighbours 6 V at 2.10–2.34 Å
O ×2 at 0.4745 0.8578 0.4118; neighbours 3 V at 1.92–2.01 Å
O ×2 at 0.2263 0.1028 0.3309; neighbours 2 V at 1.70–2.00 Å
O ×2 at 0.7446 0.8597 0.4517; neighbours 3 V at 1.89–1.98 Å
O ×2 at 0.5652 0.3427 0.3428; neighbours 2 V at 1.82–1.84 Å, 1 K at 2.79 Å
O ×2 at 0.2931 0.4003 0.5081; neighbours 1 V at 1.61 Å, 1 K at 3.09 Å
O ×2 at 0.2714 0.3451 0.2951; neighbours 2 V at 1.85–1.87 Å
O ×2 at 0.4893 0.0638 0.1632; neighbours 2 V at 1.83–1.89 Å
O ×2 at 0.7441 0.8219 0.2253; neighbours 1 V at 1.61 Å, 1 K at 2.76 Å
O ×2 at 0.7831 0.0682 0.2073; neighbours 2 V at 1.81–1.90 Å
O ×2 at 0.7484 0.6846 0.9308; neighbours 1 V at 1.60 Å, 1 K at 2.94 Å
O ×2 at 0.8025 0.1074 0.4179; neighbours 2 V at 1.68–2.04 Å
O ×2 at 0.8324 0.3251 0.1602; neighbours 1 V at 1.60 Å, 1 K at 2.94 Å
O ×2 at 0.6182 0.3338 0.6315; neighbours 2 H at 0.97–0.98 Å, 1 Zn at 2.11 Å, 1 K at 2.84 Å
O ×2 at 0.0615 0.6523 0.3369; neighbours 2 H at 0.97 Å, 1 Zn at 2.09 Å
O ×2 at 0.5813 0.1320 0.8968; neighbours 2 H at 0.98 Å, 1 Zn at 2.07 Å, 1 K at 3.14 Å
O ×2 at 0.6145 0.3951 0.8579; neighbours 2 H at 0.97 Å, 1 Zn at 2.12 Å, 1 K at 2.90 Å
O ×2 at 0.8978 0.0673 0.7257; neighbours 2 H at 0.97 Å, 1 Zn at 2.06 Å
O ×2 at 0.9221 0.1566 0.9383; neighbours 2 H at 0.97 Å, 1 Zn at 2.06 Å
O ×2 at 0.9260 0.3449 0.4168; neighbours 2 H at 0.97 Å, 1 K at 2.97 Å
O ×2 at 0.9819 0.4122 0.8857; neighbours 2 H at 0.97 Å, 1 K at 2.76 Å
Volume 430.9 Å³ per formula unit, formation energy -75.84 eV per formula unit

---

### Ho3SOF5
Space group Pm (No. 6), 20 atoms in the conventional cell
Cell: a = 9.267 Å, b = 3.628 Å, c = 9.319 Å, β = 119.53 °
Ho ×1 at 0.4169 0.5000 0.1338; neighbours 2 O at 2.28–2.32 Å, 5 F at 2.31–2.40 Å, 2 S at 2.85 Å
Ho ×1 at 0.8672 0.5000 0.2705; neighbours 1 O at 2.22 Å, 6 F at 2.26–2.47 Å, 2 S at 2.84 Å
Ho ×1 at 0.7012 0.5000 0.5846; neighbours 1 O at 2.23 Å, 6 F at 2.26–2.43 Å, 2 S at 2.84 Å
Ho ×1 at 0.5956 0.0000 0.8956; neighbours 2 O at 2.27 Å, 5 F at 2.27–2.41 Å, 2 S at 2.95 Å
Ho ×1 at 0.1231 0.0000 0.7151; neighbours 7 F at 2.26–2.37 Å, 2 S at 2.83 Å
Ho ×1 at 0.2954 0.0000 0.4032; neighbours 5 F at 2.26–2.47 Å, 2 O at 2.28 Å, 2 S at 2.95 Å
S ×1 at 0.3296 0.5000 0.6675; neighbours 6 Ho at 2.83–2.95 Å
S ×1 at 0.6731 0.0000 0.3380; neighbours 6 Ho at 2.84 Å
O ×1 at 0.4357 0.5000 0.3874; neighbours 4 Ho at 2.23–2.28 Å
O ×1 at 0.6159 0.5000 0.0511; neighbours 4 Ho at 2.22–2.32 Å
F ×1 at 0.1577 0.5000 0.8809; neighbours 3 Ho at 2.30–2.40 Å
F ×1 at 0.1127 0.5000 0.2744; neighbours 3 Ho at 2.26–2.37 Å
F ×1 at 0.7259 0.5000 0.8380; neighbours 3 Ho at 2.26–2.38 Å
F ×1 at 0.8557 0.0000 0.1168; neighbours 3 Ho at 2.27 Å
F ×1 at 0.8795 0.0000 0.7165; neighbours 3 Ho at 2.26–2.35 Å
F ×1 at 0.2698 0.0000 0.1489; neighbours 3 Ho at 2.26–2.31 Å
F ×1 at 0.9537 0.5000 0.5669; neighbours 4 Ho at 2.35–2.47 Å
F ×1 at 0.5704 0.0000 0.6259; neighbours 4 Ho at 2.32–2.41 Å
F ×1 at 0.3774 0.0000 0.9535; neighbours 4 Ho at 2.31–2.38 Å
F ×1 at 0.0435 0.0000 0.4313; neighbours 4 Ho at 2.37–2.47 Å
Volume 136.3 Å³ per formula unit, formation energy -40.12 eV per formula unit